## MgQ2Cd, Q = Ce, Pr, Nd, Sm, Ho, Er and Lu, space group Fm-3m (No. 225) (computed, machine-learned potential, ±0.05 eV/atom)

compound  a (Å)  formation energy (eV/atom)
MgCe2Cd   7.725  -0.196
MgPr2Cd   7.676  -0.230
MgNd2Cd   7.640  -0.229
MgSm2Cd   7.582  -0.230
MgHo2Cd   7.416  -0.230
MgEr2Cd   7.393  -0.219
MgLu2Cd   7.320  -0.190

* * *

## Polymorphs of Mg2Cd (±1.9 kJ/mol)

1) Cmcm, 63.5 Å³ per formula unit, energy above the lowest 0.0 kJ/mol; a = 9.240 Å, b = 5.358 Å, c = 5.129 Å
   Mg (0.336, 0.823, 0.250): 7 Mg at 3.02–3.19 Å, 5 Cd at 3.07–3.11 Å
   Cd (0.500, 0.323, 0.250): 10 Mg at 3.07–3.11 Å, 2 Cd at 3.19 Å

2) R32, 64.4 Å³ per formula unit, energy above the lowest 5.5 kJ/mol; a = 5.419 Å, c = 15.188 Å
   Mg (0.668, 0.000, 0.000): 4 Cd at 3.08–3.14 Å, 8 Mg at 3.11–3.13 Å
   Mg (0.333, 0.667, 0.167): 6 Mg at 3.11 Å, 6 Cd at 3.13 Å
   Cd (0.000, 0.000, 0.165): 9 Mg at 3.08–3.14 Å, 3 Cd at 3.13 Å

3) Cmcm, 63.8 Å³ per formula unit, energy above the lowest 0.6 kJ/mol; a = 3.199 Å, b = 15.867 Å, c = 5.030 Å
   Mg (0.500, 0.556, 0.250): 6 Mg at 3.09–3.20 Å, 6 Cd at 3.11 Å
   Mg (0.000, 0.726, 0.250): 4 Cd at 3.03–3.10 Å, 8 Mg at 3.08–3.20 Å
   Cd (0.500, 0.888, 0.250): 10 Mg at 3.03–3.11 Å, 2 Cd at 3.20 Å